Relaxed crystal structures (computed, machine-learned potential, ±0.03 eV per atom)

CdOs2N4O8
Space group F-43m (No. 216), 60 atoms in the conventional cell
Cell: a = 10.257 Å
Cd ×4 at 0.0000 0.0000 0.0000; neighbours 4 N at 2.32 Å
Os ×4 at 0.5000 0.5000 0.5000; neighbours 4 O at 1.71 Å
Os ×4 at 0.7500 0.2500 0.7500; neighbours 4 O at 1.72 Å
N ×16 at 0.6305 0.1305 0.3695; neighbours 1 Cd at 2.32 Å
O ×16 at 0.9038 0.4038 0.0962; neighbours 1 Os at 1.71 Å
O ×16 at 0.8469 0.8469 0.1531; neighbours 1 Os at 1.72 Å
Volume 269.8 Å³ per formula unit, formation energy 11.82 eV per formula unit

---

CsBrF4
Space group Immm (No. 71), 24 atoms in the conventional cell
Cell: a = 5.433 Å, b = 6.780 Å, c = 12.245 Å
Cs ×4 at 0.0000 0.0000 0.2163; neighbours 12 F at 2.96–3.47 Å
Br ×2 at 0.0000 0.5000 0.5000; neighbours 4 F at 1.89 Å
Br ×2 at 0.5000 0.0000 0.5000; neighbours 4 F at 1.88–1.90 Å
F ×4 at 0.5000 0.2780 0.5000; neighbours 1 Br at 1.88 Å, 2 Cs at 3.05 Å
F ×8 at 0.5000 0.1941 0.1112; neighbours 1 Br at 1.89 Å, 3 Cs at 2.96–3.28 Å
F ×4 at 0.5000 0.0000 0.3445; neighbours 1 Br at 1.90 Å, 4 Cs at 3.14–3.47 Å
Volume 112.8 Å³ per formula unit, formation energy -9.97 eV per formula unit